## Volume per formula unit in Å³ of A2NaScX6, Fm-3m (computed, ±2%)

| A \ X | Cl | Br | I |
| --- | --- | --- | --- |
| K | 266.4 |  | 405.5 |
| Rb | 270.7 | 320.7 | 408.4 |
| Cs | 280.2 | 328.5 | 414.0 |